## Relaxed crystal structures (computed, machine-learned potential, ±0.05 eV per atom)

### ErMn2
Space group Fd-3m (No. 227), 24 atoms in the conventional cell
Cell: a = 7.541 Å
Er ×8; neighbours 12 Mn at 3.13 Å, 4 Er at 3.27 Å
Mn ×16; neighbours 6 Mn at 2.67 Å, 6 Er at 3.13 Å
Volume 53.6 Å³ per formula unit, formation energy -0.11 eV per formula unit

---

### Er6Mn23
Space group Fm-3m (No. 225), 116 atoms in the conventional cell
Cell: a = 12.264 Å
Er ×24; neighbours 13 Mn at 3.01–3.64 Å, 4 Er at 3.52 Å
Mn ×4; neighbours 8 Mn at 2.55 Å, 6 Er at 3.64 Å
Mn ×24; neighbours 8 Mn at 2.51–2.69 Å, 4 Er at 3.12 Å
Mn ×32; neighbours 10 Mn at 2.55–2.94 Å, 3 Er at 3.01 Å
Mn ×32; neighbours 9 Mn at 2.51–2.69 Å, 3 Er at 3.06 Å
Volume 461.1 Å³ per formula unit, formation energy -1.43 eV per formula unit

---

### Er8Mn3Mo5O28
Space group C2 (No. 5), 88 atoms in the conventional cell
Cell: a = 12.721 Å, b = 7.445 Å, c = 11.414 Å, β = 100.50 °
Er ×4; neighbours 8 O at 2.26–2.54 Å
Er ×4; neighbours 8 O at 2.24–2.62 Å
Er ×4; neighbours 7 O at 2.22–2.48 Å
Er ×4; neighbours 7 O at 2.22–2.31 Å
Mn ×2; neighbours 6 O at 1.96–2.68 Å
Mn ×2; neighbours 6 O at 1.94–2.63 Å
Mn ×2; neighbours 6 O at 1.90–2.07 Å
Mo ×4; neighbours 6 O at 1.86–2.04 Å
Mo ×4; neighbours 6 O at 1.87–2.10 Å
Mo ×2; neighbours 6 O at 1.88–1.99 Å
O ×4; neighbours 2 Mo at 1.92–2.10 Å, 1 Er at 2.33 Å, 1 Mn at 2.68 Å
O ×4; neighbours 2 Mo at 1.98–2.04 Å, 1 Er at 2.40 Å, 1 Mn at 2.63 Å
O ×4; neighbours 2 Mo at 1.95–1.98 Å, 1 Er at 2.30 Å
O ×4; neighbours 1 Mo at 1.87 Å, 1 Mn at 2.04 Å, 1 Er at 2.30 Å
O ×4; neighbours 1 Mn at 1.90 Å, 3 Er at 2.25–2.34 Å
O ×4; neighbours 1 Mo at 1.88 Å, 3 Er at 2.27–2.54 Å
O ×4; neighbours 2 Mo at 1.99 Å, 1 Mn at 2.22 Å, 1 Er at 2.44 Å
O ×4; neighbours 1 Mo at 1.89 Å, 2 Mn at 2.07–2.17 Å, 1 Er at 2.46 Å
O ×4; neighbours 1 Mo at 1.86 Å, 3 Er at 2.30–2.62 Å
O ×4; neighbours 1 Mo at 1.99 Å, 3 Er at 2.23–2.46 Å
O ×4; neighbours 1 Mo at 1.94 Å, 3 Er at 2.27–2.45 Å
O ×4; neighbours 1 Mo at 2.08 Å, 3 Er at 2.23–2.36 Å
O ×4; neighbours 1 Mn at 1.96 Å, 3 Er at 2.22–2.30 Å
O ×4; neighbours 1 Mn at 1.94 Å, 3 Er at 2.22–2.26 Å
Volume 531.4 Å³ per formula unit, formation energy -129.53 eV per formula unit